## A5X3 (P6_3/mcm), volume per formula unit in Å³ (calculated, machine-learned potential, ±2%)

A \ X,Si,Ge,Sn,Pb
La,,,268.0,271.0
Ce,,224.1,254.8,259.7
Pr,,221.3,248.7,252.1
Nd,,216.7,244.0,247.4
Sm,205.3,209.0,236.6,240.7
Tb,195.3,198.6,224.4,228.1
Dy,191.1,194.6,220.6,224.7
Ho,187.7,191.2,217.1,221.5
Er,185.0,188.6,214.3,219.1
Tm,182.5,186.2,212.0,216.9
Lu,177.5,180.8,205.4,209.9


## Relaxed crystal structures (±0.05 eV per atom)

La3Sn7
Space group Cmmm (No. 65), 20 atoms in the conventional cell
Cell: a = 4.539 Å, b = 26.296 Å, c = 4.635 Å
La ×4 at 0.0000 0.8163 0.5000
La ×2 at 0.5000 0.5000 0.5000
Sn ×4 at 0.0000 0.7127 0.0000
Sn ×4 at 0.0000 0.5937 0.5000
Sn ×4 at 0.0000 0.9059 0.0000
Sn ×2 at 0.5000 0.0000 0.0000
Volume 276.6 Å³ per formula unit, formation energy -7.32 eV per formula unit

Sr3Rh4Pb13
Space group Pm-3n (No. 223), 40 atoms in the conventional cell
Cell: a = 10.020 Å
Sr ×6 at 0.5000 0.0000 0.2500
Rh ×8 at 0.2500 0.2500 0.2500
Pb ×24 at 0.3025 0.1553 0.0000
Pb ×2 at 0.0000 0.0000 0.0000
Volume 503.0 Å³ per formula unit, formation energy -7.66 eV per formula unit
Same arrangement of atoms: Sr3Rh4Sn13

PaAgTe2
Space group Fm-3m (No. 225), 16 atoms in the conventional cell
Cell: a = 7.387 Å
Pa ×4 at 0.0000 0.0000 0.0000
Ag ×4 at 0.5000 0.0000 0.0000
Te ×8 at 0.2500 0.2500 0.2500
Volume 100.8 Å³ per formula unit, formation energy -2.12 eV per formula unit
Same arrangement of atoms: YHoCu2, Mg2PrEr, Mg2YTm, Be2PtZn

MgCo2Fe3SbP6O24
Space group R3 (No. 146), 111 atoms in the conventional cell
Cell: a = 8.597 Å, c = 20.970 Å
Mg ×3 at 0.3333 0.6667 0.5407
Fe ×3 at 0.3333 0.6667 0.2992
Fe ×3 at 0.3333 0.6667 0.4181
Fe ×3 at 0.3333 0.6667 0.0245
Co ×3 at 0.3333 0.6667 0.6709
Co ×3 at 0.3333 0.6667 0.1671
Sb ×3 at 0.3333 0.6667 0.8185
P ×9 at 0.9996 0.7057 0.2564
P ×9 at 0.3654 0.0287 0.0895
O ×9 at 0.1254 0.6319 0.9794
O ×9 at 0.8338 0.5233 0.2689
O ×9 at 0.2949 0.4571 0.8629
O ×9 at 0.1619 0.6883 0.2375
O ×9 at 0.4767 0.1400 0.1458
O ×9 at 0.1708 0.0062 0.0863
O ×9 at 0.3364 0.8399 0.0939
O ×9 at 0.3448 0.8745 0.3633
Volume 447.5 Å³ per formula unit, formation energy -80.25 eV per formula unit
Same arrangement of atoms: MgNiCr2Fe3P6O24, MgNi2Fe3SbP6O24

EuGa2
Space group Imma (No. 74), 12 atoms in the conventional cell
Cell: a = 4.582 Å, b = 7.539 Å, c = 7.638 Å
Eu ×4 at 0.0000 0.7500 0.9533
Ga ×8 at 0.5000 0.9358 0.1611
Volume 66.0 Å³ per formula unit, formation energy -1.86 eV per formula unit

MgCuNd2O4
Space group Amm2 (No. 38), 16 atoms in the conventional cell
Cell: a = 4.024 Å, b = 3.793 Å, c = 16.139 Å
Nd ×2 at 0.5000 0.0000 0.1683
Nd ×2 at 0.0000 0.5000 0.3188
Mg ×2 at 0.0000 0.5000 0.0156
Cu ×2 at 0.5000 0.5000 0.4670
O ×2 at 0.0000 0.5000 0.4727
O ×2 at 0.5000 0.5000 0.2546
O ×2 at 0.5000 0.5000 0.0697
O ×2 at 0.0000 0.0000 0.2327
Volume 123.2 Å³ per formula unit, formation energy -21.18 eV per formula unit


## MgLa2SnO6 polymorphs (±7 meV/atom)

A) P2_1/c, 127.8 Å³ per formula unit, energy above the lowest 0 meV/atom; a = 5.609 Å, b = 5.716 Å, c = 9.739 Å, β = 125.0 °
   La (0.761, 0.544, 0.750): 10 O at 2.40–3.31 Å
   Mg (0.000, 0.000, 0.000): 6 O at 2.07 Å
   Sn (0.500, 0.000, 0.500): 6 O at 2.05 Å
   O (0.162, 0.294, 0.953): 1 Sn at 2.05 Å, 1 Mg at 2.08 Å, 3 La at 2.43–2.82 Å
   O (0.247, 0.791, 0.952): 1 Sn at 2.06 Å, 1 Mg at 2.08 Å, 3 La at 2.43–2.83 Å
   O (0.659, 0.974, 0.749): 1 Sn at 2.05 Å, 1 Mg at 2.07 Å, 4 La at 2.40–3.31 Å
B) R-3, 126.6 Å³ per formula unit, energy above the lowest 17 meV/atom; a = 5.683 Å, c = 13.583 Å
   La (0.667, 0.333, 0.583): 12 O at 2.38–3.30 Å
   Mg (0.667, 0.333, 0.833): 6 O at 2.05 Å
   Sn (0.667, 0.333, 0.333): 6 O at 2.04 Å
   O (0.754, 0.085, 0.916): 1 Sn at 2.04 Å, 1 Mg at 2.05 Å, 4 La at 2.38–3.30 Å


## Relaxed crystal structure (±3 kJ/mol per atom)

ZnLaCrSnO6
Space group Pc (No. 7), 20 atoms in the conventional cell
Cell: a = 5.363 Å, b = 5.522 Å, c = 9.433 Å, β = 124.53 °
La ×2 at 0.2592 0.7108 0.2494
Zn ×2 at 0.7239 0.2149 0.2284
Cr ×2 at 0.0003 0.7477 0.4998
Sn ×2 at 0.4981 0.7607 0.9974
O ×2 at 0.8353 0.1946 0.7561
O ×2 at 0.2736 0.9821 0.0622
O ×2 at 0.6656 0.9355 0.4652
O ×2 at 0.3679 0.4476 0.0576
O ×2 at 0.7565 0.4290 0.4357
O ×2 at 0.1197 0.7215 0.7482
Volume 115.1 Å³ per formula unit, formation energy −2343 kJ/mol


## Sr2CuLa2MnO8 polymorphs (±2 kcal/mol)

1) P4/mmm, 180.8 Å³ per formula unit, relative energy 15.8 kcal/mol
   Sr: 9 O at 2.37–2.68 Å
   La: 9 O at 2.51–2.70 Å
   Mn: 6 O at 1.89–2.01 Å
   Cu: 6 O at 1.89–2.26 Å
   O: 0 to 2 Mn at 1.89–2.01 Å, 0 to 4 La at 2.51–2.70 Å, 0 to 4 Sr at 2.37–2.68 Å, 0 to 2 Cu at 1.89–2.26 Å

2) C2/m, 183.1 Å³ per formula unit, relative energy 0.0 kcal/mol
   Sr: 9 O at 2.57–2.76 Å
   La: 9 O at 2.30–2.73 Å
   Mn: 6 O at 1.84–2.03 Å
   Cu: 6 O at 1.89–2.37 Å
   O: 0 to 2 Mn at 1.84–2.03 Å, 0 to 2 Cu at 1.89–2.37 Å, 0 to 5 La at 2.30–2.73 Å, 0 to 5 Sr at 2.57–2.76 Å


## SrCo3La2O9 polymorphs

A) P3c1, 166.3 Å³ per formula unit, relative energy 0.0 kcal/mol; a = 5.415 Å, c = 13.093 Å
   Sr: 12 O at 2.52–2.90 Å
   La: 12 O at 2.42–2.99 Å
   Co: 6 O at 1.87–1.98 Å
   O: 2 Co at 1.87–1.98 Å, 1 to 2 Sr at 2.52–2.90 Å, 2 to 3 La at 2.42–2.99 Å
B) P-3, 167.9 Å³ per formula unit, relative energy 0.4 kcal/mol; a = 5.436 Å, c = 13.125 Å
   Sr: 12 O at 2.51–2.92 Å
   La: 12 O at 2.47–2.97 Å
   Co: 6 O at 1.88–1.99 Å
   O: 2 Co at 1.88–1.99 Å, 1 to 2 Sr at 2.51–2.92 Å, 2 to 3 La at 2.47–2.97 Å
C) P3, 165.7 Å³ per formula unit, relative energy 2.8 kcal/mol; a = 5.389 Å, c = 6.588 Å
   Sr: 12 O at 2.64–2.75 Å
   La: 12 O at 2.49–2.90 Å
   Co: 6 O at 1.86–1.97 Å
   O: 2 Co at 1.86–1.97 Å, 1 to 2 Sr at 2.64–2.75 Å, 2 to 3 La at 2.49–2.90 Å